## Crystal structures (calculated, from a machine-learned potential, ±0.05 eV per atom)

ScH4As2NO7
Space group P2_1/c (No. 14), 60 atoms in the conventional cell
Cell: a = 8.267 Å, b = 10.644 Å, c = 9.826 Å, β = 117.97 °
Sc ×4; neighbours 6 O at 1.99–2.25 Å
As ×4; neighbours 3 O at 1.70–1.86 Å
As ×4; neighbours 4 O at 1.65–1.78 Å
H ×4; neighbours 1 O at 0.99 Å
H ×4; neighbours 1 O at 0.98 Å
H ×4; neighbours 1 O at 0.98 Å
H ×4; neighbours 1 N at 1.04 Å
N ×4; neighbours 1 H at 1.04 Å
O ×4; neighbours 1 H at 0.98 Å, 1 As at 1.86 Å, 1 Sc at 2.17 Å
O ×4; neighbours 1 As at 1.66 Å, 1 Sc at 2.03 Å
O ×4; neighbours 1 H at 0.99 Å, 1 As at 1.83 Å, 1 Sc at 2.23 Å
O ×4; neighbours 1 As at 1.70 Å, 1 Sc at 1.99 Å
O ×4; neighbours 1 H at 0.98 Å, 1 As at 1.78 Å, 1 Sc at 2.25 Å
O ×4; neighbours 1 As at 1.66 Å, 1 Sc at 2.01 Å
O ×4; neighbours 1 As at 1.65 Å
Volume 190.9 Å³ per formula unit, formation energy −19.67 eV per formula unit

NaH2As3O9
Space group P-1 (No. 2), 30 atoms in the conventional cell
Cell: a = 7.150 Å, b = 7.534 Å, c = 7.798 Å, α = 109.89 °, β = 107.22 °, γ = 106.32 °
Na ×2; neighbours 6 O at 2.30–2.58 Å
As ×2; neighbours 4 O at 1.62–1.72 Å
As ×2; neighbours 6 O at 1.79–1.83 Å, 1 As at 2.71 Å
As ×2; neighbours 4 O at 1.63–1.72 Å
H ×2; neighbours 1 O at 1.01 Å
H ×2; neighbours 1 O at 0.98 Å
O ×2; neighbours 1 As at 1.62 Å, 2 Na at 2.30–2.34 Å
O ×2; neighbours 1 H at 1.01 Å, 1 As at 1.70 Å, 1 Na at 2.58 Å
O ×2; neighbours 1 As at 1.63 Å, 1 Na at 2.34 Å
O ×2; neighbours 2 As at 1.71–1.79 Å
O ×2; neighbours 2 As at 1.81–1.82 Å, 1 Na at 2.47 Å
O ×2; neighbours 2 As at 1.72–1.81 Å
O ×2; neighbours 1 H at 0.98 Å, 1 As at 1.70 Å, 1 Na at 2.47 Å
O ×2; neighbours 2 As at 1.72–1.83 Å
O ×2; neighbours 2 As at 1.72–1.83 Å
Volume 170.8 Å³ per formula unit, formation energy −22.10 eV per formula unit

NaH4AsO5
Space group P2_12_12_1 (No. 19), 44 atoms in the conventional cell
Cell: a = 5.103 Å, b = 8.391 Å, c = 10.256 Å
Na ×4; neighbours 6 O at 2.36–2.66 Å
As ×4; neighbours 4 O at 1.65–1.73 Å
H ×4; neighbours 1 O at 1.00 Å
H ×4; neighbours 1 O at 0.97 Å
H ×4; neighbours 1 O at 0.99 Å
H ×4; neighbours 1 O at 0.97 Å
O ×4; neighbours 1 H at 1.00 Å, 1 As at 1.72 Å, 1 Na at 2.38 Å
O ×4; neighbours 1 As at 1.65 Å, 1 Na at 2.40 Å
O ×4; neighbours 1 H at 0.99 Å, 1 As at 1.73 Å, 1 Na at 2.66 Å
O ×4; neighbours 2 H at 0.97 Å, 2 Na at 2.41 Å
O ×4; neighbours 1 As at 1.65 Å, 1 Na at 2.36 Å
Volume 109.8 Å³ per formula unit, formation energy −15.67 eV per formula unit

NaH4AsO5
Space group P2_1/m (No. 11), 22 atoms in the conventional cell
Cell: a = 5.466 Å, b = 7.061 Å, c = 5.839 Å, β = 92.49 °
Na ×2; neighbours 6 O at 2.34–2.51 Å
As ×2; neighbours 4 O at 1.64–1.72 Å
H ×4; neighbours 1 O at 1.00 Å
H ×2; neighbours 1 O at 0.98 Å
H ×2; neighbours 1 O at 0.97 Å
O ×4; neighbours 1 H at 1.00 Å, 1 As at 1.72 Å, 1 Na at 2.34 Å
O ×2; neighbours 1 As at 1.64 Å, 2 Na at 2.51 Å
O ×2; neighbours 1 As at 1.68 Å
O ×2; neighbours 2 H at 0.97 Å, 2 Na at 2.38 Å
Volume 112.6 Å³ per formula unit, formation energy −15.66 eV per formula unit